# Relaxed crystal structures (computed, ±0.03 eV/atom)

### NaSnGeP3O12
Space group P3 (No. 143), 108 atoms in the conventional cell
Cell: a = 8.273 Å, c = 21.839 Å
Na ×1; neighbours 6 O at 2.50–2.60 Å
Na ×1; neighbours 6 O at 2.35–2.38 Å
Na ×1; neighbours 6 O at 2.41 Å
Na ×1; neighbours 6 O at 2.44–2.58 Å
Na ×1; neighbours 6 O at 2.37–2.51 Å
Na ×1; neighbours 6 O at 2.45–2.54 Å
Sn ×1; neighbours 6 O at 2.00–2.03 Å
Sn ×1; neighbours 6 O at 1.98–2.01 Å
Sn ×1; neighbours 6 O at 1.99–2.02 Å
Sn ×1; neighbours 6 O at 1.98–2.02 Å
Sn ×1; neighbours 6 O at 2.02 Å
Sn ×1; neighbours 6 O at 2.00 Å
Ge ×1; neighbours 6 O at 1.85–1.88 Å
Ge ×1; neighbours 6 O at 1.84–1.89 Å
Ge ×1; neighbours 6 O at 1.84–1.88 Å
Ge ×1; neighbours 6 O at 1.81–1.87 Å
Ge ×1; neighbours 6 O at 1.86 Å
Ge ×1; neighbours 6 O at 1.85–1.87 Å
P ×3; neighbours 4 O at 1.52–1.53 Å
P ×3; neighbours 4 O at 1.53 Å
P ×3; neighbours 4 O at 1.51–1.53 Å
P ×3; neighbours 4 O at 1.50–1.53 Å
P ×3; neighbours 4 O at 1.53 Å
P ×3; neighbours 4 O at 1.53 Å
O ×3; neighbours 1 P at 1.53 Å, 1 Ge at 1.85 Å
O ×3; neighbours 1 P at 1.53 Å, 1 Ge at 1.84 Å
O ×3; neighbours 1 P at 1.53 Å, 1 Sn at 2.00 Å
O ×3; neighbours 1 P at 1.52 Å, 1 Sn at 1.98 Å
O ×3; neighbours 1 P at 1.52 Å, 1 Sn at 1.99 Å
O ×3; neighbours 1 P at 1.52 Å, 1 Ge at 1.84 Å
O ×3; neighbours 1 P at 1.50 Å, 1 Ge at 1.81 Å
O ×3; neighbours 1 P at 1.51 Å, 1 Sn at 1.98 Å
O ×3; neighbours 1 P at 1.53 Å, 1 Ge at 1.86 Å
O ×3; neighbours 1 P at 1.53 Å, 1 Sn at 2.02 Å
O ×3; neighbours 1 P at 1.53 Å, 1 Sn at 2.00 Å
O ×3; neighbours 1 P at 1.53 Å, 1 Ge at 1.85 Å
O ×3; neighbours 1 P at 1.53 Å, 1 Ge at 1.88 Å, 1 Na at 2.60 Å
O ×3; neighbours 1 P at 1.54 Å, 1 Ge at 1.89 Å, 1 Na at 2.38 Å
O ×3; neighbours 1 P at 1.53 Å, 1 Sn at 2.03 Å, 1 Na at 2.50 Å
O ×3; neighbours 1 P at 1.53 Å, 1 Sn at 2.01 Å, 1 Na at 2.35 Å
O ×3; neighbours 1 P at 1.53 Å, 1 Sn at 2.02 Å, 1 Na at 2.41 Å
O ×3; neighbours 1 P at 1.53 Å, 1 Ge at 1.88 Å, 1 Na at 2.44 Å
O ×3; neighbours 1 P at 1.54 Å, 1 Ge at 1.87 Å, 1 Na at 2.42 Å
O ×3; neighbours 1 P at 1.53 Å, 1 Sn at 2.02 Å, 1 Na at 2.58 Å
O ×3; neighbours 1 P at 1.53 Å, 1 Ge at 1.87 Å, 1 Na at 2.37 Å
O ×3; neighbours 1 P at 1.53 Å, 1 Sn at 2.03 Å, 1 Na at 2.45 Å
O ×3; neighbours 1 P at 1.53 Å, 1 Sn at 2.01 Å, 1 Na at 2.51 Å
O ×3; neighbours 1 P at 1.53 Å, 1 Ge at 1.87 Å, 1 Na at 2.54 Å
Volume 215.7 Å³ per formula unit, formation energy -2.373 eV/atom
Same arrangement of atoms: NaZrGeP3O12, NaHfZrP3O12, NaHfSnP3O12, NaZrSnP3O12

### La4GeO8
Space group Pnma (No. 62), 52 atoms in the conventional cell
Cell: a = 18.183 Å, b = 7.646 Å, c = 5.836 Å
La ×4; neighbours 8 O at 2.28–3.34 Å
La ×8; neighbours 7 O at 2.36–2.84 Å
La ×4; neighbours 7 O at 2.39–2.61 Å
Ge ×4; neighbours 4 O at 1.76–1.78 Å
O ×4; neighbours 1 Ge at 1.78 Å, 4 La at 2.59–3.34 Å
O ×4; neighbours 4 La at 2.28–2.51 Å
O ×4; neighbours 1 Ge at 1.76 Å, 3 La at 2.62 Å
O ×8; neighbours 4 La at 2.36–2.49 Å
O ×8; neighbours 1 Ge at 1.76 Å, 3 La at 2.54–2.84 Å
O ×4; neighbours 4 La at 2.28–2.39 Å
Volume 202.8 Å³ per formula unit, formation energy -3.431 eV/atom